Ternary selenides from GeSe2 and selenides of the alkaline earth metals (calculated, machine-learned potential, ±5 kcal/mol)

| element | reaction | energy per formula unit of product (kcal/mol) |
| --- | --- | --- |
| Mg | 2 MgSe + GeSe2 = Mg2GeSe4 | -4 |
| Sr | 2 SrSe + GeSe2 = Sr2GeSe4 | -3 |
| Ba | 2 BaSe + GeSe2 = Ba2GeSe4 | -16 |


Ternary selenides from Bi2Se3 and selenides of the alkali metals (±0.7 eV)

element  reaction                       energy per formula unit of product (eV)  change in volume (%)
K        K2Se + 4 Bi2Se3 ⟶ K2Bi8Se13    -1.12                                    0.5
Rb       Rb2Se + 4 Bi2Se3 ⟶ Rb2Bi8Se13  -1.39                                    -0.5
Cs       Cs2Se + 4 Bi2Se3 ⟶ Cs2Bi8Se13  -1.63                                    1.4


Average voltages against Na, lowest structures at 0 K (±0.12 V)

composition without Na  step                  Na per unit of it  voltage against Na metal (V)
CuFeSe2                 CuFeSe2 to NaCuFeSe2  0 to 1             1.91
CuSe                    CuSe to NaCuSe        0 to 1             1.97
FeSe2                   FeSe2 to Na3Fe2Se4    0 to 1.5           1.77


Ternary selenides from BaSe and selenides of group 14 (±20 kJ/mol)

element,reaction,energy per formula unit of product (kJ/mol)
Si,SiSe2 + 2 BaSe = Ba2SiSe4,-87
Ge,GeSe2 + 2 BaSe = Ba2GeSe4,-69
Sn,SnSe2 + 2 BaSe = Ba2SnSe4,-43


Ternary selenides from Rb2Se and selenides of group 14 (±0.3 eV)

Si: reaction 2 SiSe2 + Rb2Se = Rb2Si2Se5; reaction energy per formula unit formed -1.89 eV. Ge: reaction 2 GeSe2 + Rb2Se = Rb2Ge2Se5; reaction energy per formula unit formed -1.66 eV. Sn: reaction 2 SnSe2 + Rb2Se = Rb2Sn2Se5; reaction energy per formula unit formed -1.44 eV.


RSe (P6_3/mmc), R = V, Cr, Fe, Co and Ni (±0.03 eV/atom)

VSe: a 3.751 Å; c 5.975 Å; R–Se distance 2.63 Å; formation energy from the elements -0.817 eV/atom. CrSe: a 3.727 Å; c 6.079 Å; R–Se distance 2.63 Å; formation energy from the elements -0.554 eV/atom. FeSe: a 3.758 Å; c 5.867 Å; R–Se distance 2.62 Å; formation energy from the elements -0.281 eV/atom. CoSe: a 3.627 Å; c 5.268 Å; R–Se distance 2.47 Å; formation energy from the elements -0.299 eV/atom. NiSe: a 3.658 Å; c 5.316 Å; R–Se distance 2.50 Å; formation energy from the elements -0.385 eV/atom.


Ternary selenides from Na2Se and selenides of the alkali metals (±0.09 eV)

- Li: reaction Li2Se + Na2Se ⟶ 2 NaLiSe, energy per formula unit of product -0.04 eV
- K: reaction K2Se + Na2Se ⟶ 2 KNaSe, energy per formula unit of product -0.10 eV
- Cs: reaction Cs2Se + Na2Se ⟶ 2 CsNaSe, energy per formula unit of product -0.16 eV


Ternary selenides from Na2Se and selenides of the lanthanides (±3 kcal/mol)

element: La, Ce, Pr, Nd, Sm, Gd, Tb, Dy, Ho, Er, Yb
reaction: La2Se3 + Na2Se = 2 NaLaSe2, Ce2Se3 + Na2Se = 2 NaCeSe2, Pr2Se3 + Na2Se = 2 NaPrSe2, Nd2Se3 + Na2Se = 2 NaNdSe2, Sm2Se3 + Na2Se = 2 NaSmSe2, Gd2Se3 + Na2Se = 2 NaGdSe2, Tb2Se3 + Na2Se = 2 NaTbSe2, Dy2Se3 + Na2Se = 2 NaDySe2, Ho2Se3 + Na2Se = 2 NaHoSe2, Er2Se3 + Na2Se = 2 NaErSe2, Yb2Se3 + Na2Se = 2 NaYbSe2
energy per formula unit of product (kcal/mol): -7, -8, -8, -9, -10, -11, -12, -13, -15, -15, -14


Ternary selenides from Al2Se3 and selenides of the alkali metals (±12 kJ/mol)

- Li: reaction Li2Se + Al2Se3 → 2 LiAlSe2, reaction energy per formula unit formed -39 kJ/mol
- Na: reaction Na2Se + Al2Se3 → 2 NaAlSe2, reaction energy per formula unit formed -47 kJ/mol
- K: reaction K2Se + Al2Se3 → 2 KAlSe2, reaction energy per formula unit formed -90 kJ/mol


Ternary selenides from GeSe2 and selenides of the 3d metals (±20 kJ/mol)

element  reaction                   reaction energy per formula unit formed (kJ/mol)  change in volume (%)
Mn       2 MnSe + GeSe2 = Mn2GeSe4  -23                                               3.4
Fe       2 FeSe + GeSe2 = Fe2GeSe4  -24                                               -3.9
Zn       2 ZnSe + GeSe2 = Zn2GeSe4  4                                                 -0.9